Crystal structures of Ba5Y3F19 (calculated, ±17 kJ/mol)

A) P-1, 432.3 Å³ per formula unit, energy above the lowest 0.0 kJ/mol; a = 7.471 Å, b = 10.837 Å, c = 11.667 Å, α = 84.1 °, β = 74.8 °, γ = 71.6 °
   Ba: 9 to 11 F at 2.49–3.52 Å
   Y: 7 to 8 F at 2.13–2.53 Å
   F: 0 to 2 Y at 2.13–2.53 Å, 1 to 4 Ba at 2.49–3.52 Å

B) P1, 447.6 Å³ per formula unit, energy above the lowest 9.6 kJ/mol; a = 7.566 Å, b = 11.262 Å, c = 11.678 Å, α = 83.7 °, β = 72.2 °, γ = 70.9 °
   Ba: 9 to 11 F at 2.52–3.47 Å
   Y: 6 to 7 F at 2.10–2.47 Å
   F: 0 to 2 Y at 2.10–2.47 Å, 1 to 4 Ba at 2.52–3.47 Å

C) P1, 450.1 Å³ per formula unit, energy above the lowest 1.2 kJ/mol; a = 7.645 Å, b = 11.410 Å, c = 11.558 Å, α = 83.2 °, β = 70.7 °, γ = 71.1 °
   Ba: 9 to 11 F at 2.51–3.47 Å
   Y: 6 to 7 F at 2.11–2.44 Å
   F: 0 to 2 Y at 2.11–2.44 Å, 2 to 4 Ba at 2.51–3.47 Å